## Crystal structures (computed, ±3 kJ/mol per atom)

### LiCrSi6O15
Space group Ccc2 (No. 37), 184 atoms in the conventional cell
Cell: a = 9.773 Å, b = 16.946 Å, c = 14.186 Å
Li ×4 at 0.5000 0.5000 0.7512; neighbours 4 O at 1.91–1.92 Å
Li ×4 at 0.2500 0.2500 0.7497; neighbours 4 O at 1.92 Å
Cr ×8 at 0.4902 0.3309 0.2501; neighbours 6 O at 1.73–1.92 Å
Si ×8 at 0.4483 0.1813 0.8891; neighbours 4 O at 1.60 Å
Si ×8 at 0.8029 0.0664 0.3909; neighbours 4 O at 1.59–1.62 Å
Si ×8 at 0.7999 0.0664 0.6079; neighbours 4 O at 1.61 Å
Si ×8 at 0.4482 0.1824 0.1073; neighbours 4 O at 1.60–1.63 Å
Si ×8 at 0.7480 0.1173 0.8953; neighbours 4 O at 1.59–1.65 Å
Si ×8 at 0.7496 0.1184 0.1106; neighbours 4 O at 1.59–1.62 Å
O ×8 at 0.4065 0.1444 0.6320; neighbours 2 Si at 1.60–1.62 Å
O ×8 at 0.7663 0.0259 0.8742; neighbours 2 Si at 1.59–1.62 Å
O ×8 at 0.7599 0.0247 0.1253; neighbours 2 Si at 1.61 Å
O ×8 at 0.4029 0.1447 0.3675; neighbours 2 Si at 1.60–1.61 Å
O ×8 at 0.6691 0.1200 0.6328; neighbours 2 Si at 1.60 Å
O ×8 at 0.6653 0.1150 0.3682; neighbours 2 Si at 1.61 Å
O ×8 at 0.8449 0.0795 0.4999; neighbours 2 Si at 1.61 Å
O ×8 at 0.4405 0.2077 0.9983; neighbours 2 Si at 1.61 Å
O ×8 at 0.7851 0.1396 0.0018; neighbours 2 Si at 1.60–1.62 Å
O ×8 at 0.9257 0.0851 0.6775; neighbours 1 Si at 1.61 Å, 1 Cr at 1.87 Å, 1 Li at 1.92 Å
O ×8 at 0.9269 0.0857 0.3221; neighbours 1 Si at 1.59 Å, 1 Li at 1.91 Å, 1 Cr at 1.92 Å
O ×8 at 0.4159 0.2548 0.8218; neighbours 1 Si at 1.60 Å, 1 Cr at 1.88 Å, 1 Li at 1.92 Å
O ×8 at 0.4225 0.2612 0.1703; neighbours 1 Si at 1.63 Å, 1 Cr at 1.76 Å
O ×8 at 0.3434 0.3311 0.6799; neighbours 1 Si at 1.59 Å, 1 Cr at 1.91 Å, 1 Li at 1.92 Å
O ×8 at 0.3532 0.3325 0.3269; neighbours 1 Si at 1.65 Å, 1 Cr at 1.73 Å
Volume 293.7 Å³ per formula unit, formation energy -6271 kJ/mol

### Co2OF3
Space group P1 (No. 1), 30 atoms in the conventional cell
Cell: a = 4.627 Å, b = 5.584 Å, c = 13.020 Å, α = 78.80 °, β = 87.72 °, γ = 88.17 °
Co ×1 at 0.4797 0.5078 0.0092; neighbours 2 O at 1.76–2.06 Å, 4 F at 2.01–2.04 Å
Co ×1 at 0.5007 0.6985 0.4001; neighbours 4 F at 2.02–2.03 Å, 2 O at 2.03 Å
Co ×1 at 0.4885 0.2955 0.6044; neighbours 4 F at 2.02–2.06 Å, 2 O at 2.03–2.10 Å
Co ×1 at 0.5050 0.1049 0.1984; neighbours 4 F at 2.01–2.03 Å, 2 O at 2.04–2.13 Å
Co ×1 at 0.5363 0.8842 0.7875; neighbours 2 O at 1.75–1.97 Å, 4 F at 2.04–2.12 Å
Co ×1 at 0.9990 0.2002 0.4003; neighbours 6 F at 1.93–2.05 Å
Co ×1 at 0.9684 0.4121 0.8082; neighbours 1 O at 1.75 Å, 5 F at 2.00–2.03 Å
Co ×1 at 0.9839 0.6170 0.2031; neighbours 2 O at 1.76–2.02 Å, 4 F at 2.02–2.06 Å
Co ×1 at 0.0175 0.7835 0.5960; neighbours 2 O at 1.75–2.01 Å, 4 F at 2.01–2.08 Å
Co ×1 at 0.0074 0.0030 0.9969; neighbours 6 F at 1.95–2.03 Å
O ×1 at 0.7020 0.9617 0.6629; neighbours 3 Co at 1.75–2.10 Å
O ×1 at 0.6974 0.5740 0.8660; neighbours 3 Co at 1.75–2.06 Å
O ×1 at 0.7095 0.7811 0.2585; neighbours 3 Co at 1.76–2.04 Å
O ×1 at 0.2975 0.4420 0.1323; neighbours 3 Co at 1.76–2.13 Å
O ×1 at 0.2927 0.6178 0.5420; neighbours 3 Co at 1.75–2.03 Å
F ×1 at 0.8105 0.2862 0.2573; neighbours 3 Co at 2.02–2.05 Å
F ×1 at 0.8008 0.0811 0.8590; neighbours 3 Co at 2.01–2.04 Å
F ×1 at 0.8065 0.6877 0.0577; neighbours 3 Co at 2.02–2.06 Å
F ×1 at 0.8014 0.8805 0.4623; neighbours 3 Co at 2.01–2.04 Å
F ×1 at 0.8051 0.4694 0.6653; neighbours 3 Co at 2.00–2.07 Å
F ×1 at 0.7003 0.1912 0.0544; neighbours 3 Co at 1.95–2.03 Å
F ×1 at 0.6941 0.3773 0.4620; neighbours 3 Co at 1.93–2.03 Å
F ×1 at 0.2849 0.2105 0.7496; neighbours 3 Co at 2.03–2.12 Å
F ×1 at 0.3131 0.8266 0.9314; neighbours 3 Co at 1.96–2.08 Å
F ×1 at 0.3054 0.0209 0.3401; neighbours 3 Co at 1.94–2.02 Å
F ×1 at 0.2017 0.9256 0.1365; neighbours 3 Co at 2.02–2.05 Å
F ×1 at 0.2023 0.3231 0.9364; neighbours 3 Co at 2.00–2.04 Å
F ×1 at 0.1896 0.1136 0.5427; neighbours 3 Co at 2.02–2.05 Å
F ×1 at 0.1972 0.7058 0.7427; neighbours 3 Co at 2.01–2.08 Å
F ×1 at 0.2014 0.5169 0.3368; neighbours 3 Co at 2.02–2.04 Å
Volume 65.9 Å³ per formula unit, formation energy -1100 kJ/mol

## Crystal structures (±0.05 eV per atom)

### TlGaI4
Space group P2_1/c (No. 14), 24 atoms in the conventional cell
Cell: a = 7.935 Å, b = 7.700 Å, c = 15.745 Å, β = 96.33 °
Tl ×4; neighbours 8 I at 3.48–4.04 Å
Ga ×4; neighbours 4 I at 2.55 Å
I ×4; neighbours 1 Ga at 2.56 Å, 2 Tl at 3.48–3.66 Å
I ×4; neighbours 1 Ga at 2.55 Å, 2 Tl at 3.52–4.04 Å
I ×4; neighbours 1 Ga at 2.56 Å, 2 Tl at 3.49–3.60 Å
I ×4; neighbours 1 Ga at 2.56 Å, 2 Tl at 3.56–3.63 Å
Volume 239.0 Å³ per formula unit, formation energy -3.91 eV per formula unit

---

### ErMoO5
Space group P2_1/c (No. 14), 28 atoms in the conventional cell
Cell: a = 5.267 Å, b = 12.273 Å, c = 6.787 Å, β = 117.53 °
Er ×4; neighbours 8 O at 2.24–2.37 Å
Mo ×4; neighbours 5 O at 1.72–2.58 Å
O ×4; neighbours 1 O at 1.53 Å, 2 Er at 2.24–2.26 Å, 1 Mo at 2.58 Å
O ×4; neighbours 1 Mo at 1.81 Å, 2 Er at 2.30–2.37 Å
O ×4; neighbours 1 Mo at 1.84 Å, 2 Er at 2.33 Å
O ×4; neighbours 1 Mo at 1.74 Å, 1 Er at 2.28 Å
O ×4; neighbours 1 Mo at 1.72 Å, 1 Er at 2.37 Å
Volume 97.3 Å³ per formula unit, formation energy -18.16 eV per formula unit

---

### LiV2H2P4O16
Space group P1 (No. 1), 50 atoms in the conventional cell
Cell: a = 7.626 Å, b = 7.766 Å, c = 9.613 Å, α = 90.09 °, β = 113.35 °, γ = 90.01 °
Li ×1; neighbours 5 O at 1.86–2.17 Å
Li ×1; neighbours 5 O at 1.91–2.21 Å
V ×1; neighbours 6 O at 1.83–2.03 Å
V ×1; neighbours 6 O at 1.74–2.03 Å
V ×1; neighbours 6 O at 1.77–2.01 Å
V ×1; neighbours 6 O at 1.80–2.01 Å
P ×1; neighbours 4 O at 1.49–1.61 Å
P ×1; neighbours 4 O at 1.52–1.55 Å
P ×1; neighbours 4 O at 1.47–1.61 Å
P ×1; neighbours 4 O at 1.47–1.60 Å
P ×1; neighbours 4 O at 1.50–1.55 Å
P ×1; neighbours 4 O at 1.50–1.56 Å
P ×1; neighbours 4 O at 1.49–1.59 Å
P ×1; neighbours 4 O at 1.51–1.59 Å
H ×1; neighbours 1 O at 1.02 Å
H ×1; neighbours 1 O at 1.04 Å
H ×1; neighbours 1 O at 1.02 Å
H ×1; neighbours 1 O at 1.02 Å
O ×1; neighbours 1 P at 1.49 Å, 1 Li at 1.86 Å
O ×1; neighbours 1 P at 1.53 Å, 1 V at 1.88 Å
O ×1; neighbours 1 P at 1.51 Å, 1 V at 1.93 Å
O ×1; neighbours 1 P at 1.61 Å, 1 V at 1.74 Å
O ×1; neighbours 1 H at 1.02 Å, 1 P at 1.52 Å
O ×1; neighbours 1 P at 1.51 Å, 1 V at 2.00 Å
O ×1; neighbours 1 P at 1.52 Å, 1 V at 2.03 Å, 1 Li at 2.13 Å
O ×1; neighbours 1 P at 1.54 Å, 1 V at 1.83 Å
O ×1; neighbours 1 P at 1.52 Å, 1 V at 1.84 Å
O ×1; neighbours 1 P at 1.61 Å, 1 V at 1.76 Å
O ×1; neighbours 1 P at 1.60 Å, 1 V at 1.81 Å
O ×1; neighbours 1 P at 1.47 Å
O ×1; neighbours 1 P at 1.54 Å, 1 V at 1.94 Å, 1 Li at 1.96 Å
O ×1; neighbours 1 P at 1.50 Å, 1 V at 1.90 Å
O ×1; neighbours 1 P at 1.47 Å
O ×1; neighbours 1 P at 1.54 Å, 1 V at 1.90 Å
O ×1; neighbours 1 P at 1.52 Å, 1 Li at 1.97 Å, 1 V at 2.03 Å
O ×1; neighbours 1 H at 1.02 Å, 1 P at 1.55 Å, 1 Li at 2.17 Å
O ×1; neighbours 1 P at 1.53 Å, 1 V at 2.01 Å, 1 Li at 2.21 Å
O ×1; neighbours 1 P at 1.55 Å, 1 V at 1.80 Å
O ×1; neighbours 1 H at 1.04 Å, 1 P at 1.54 Å, 1 Li at 1.91 Å
O ×1; neighbours 1 P at 1.52 Å, 1 V at 1.91 Å
O ×1; neighbours 1 P at 1.50 Å, 1 V at 1.95 Å
O ×1; neighbours 1 P at 1.56 Å, 1 V at 1.80 Å
O ×1; neighbours 1 P at 1.59 Å, 1 V at 1.84 Å, 1 Li at 2.04 Å
O ×1; neighbours 1 P at 1.51 Å, 1 V at 1.89 Å
O ×1; neighbours 1 P at 1.53 Å, 1 Li at 1.95 Å, 1 V at 2.01 Å
O ×1; neighbours 1 P at 1.49 Å, 1 Li at 2.02 Å
O ×1; neighbours 1 P at 1.51 Å, 1 V at 1.85 Å
O ×1; neighbours 1 P at 1.59 Å, 1 V at 1.77 Å
O ×1; neighbours 1 P at 1.55 Å, 1 V at 1.91 Å
O ×1; neighbours 1 H at 1.02 Å, 1 P at 1.52 Å
Volume 261.3 Å³ per formula unit, formation energy -56.05 eV per formula unit

---

### LaTc2Co
Space group Fm-3m (No. 225), 16 atoms in the conventional cell
Cell: a = 6.432 Å
La ×4; neighbours 8 Tc at 2.79 Å, 6 Co at 3.22 Å, 12 La at 4.55 Å
Co ×4; neighbours 8 Tc at 2.79 Å, 6 La at 3.22 Å
Tc ×8; neighbours 4 Co at 2.79 Å, 4 La at 2.79 Å, 6 Tc at 3.22 Å
Volume 66.5 Å³ per formula unit, formation energy 2.49 eV per formula unit
Same arrangement of atoms: CeAg2In, TmThRu2, PrAg2Cd, ZrNi2Zn

---

### MgFe2P2O9
Space group Pnma (No. 62), 56 atoms in the conventional cell
Cell: a = 14.050 Å, b = 6.212 Å, c = 7.121 Å
Mg ×4; neighbours 5 O at 2.07–2.21 Å
Fe ×4; neighbours 6 O at 1.89–2.12 Å
Fe ×4; neighbours 6 O at 1.95–2.06 Å
P ×4; neighbours 4 O at 1.49–1.55 Å
P ×4; neighbours 4 O at 1.53–1.55 Å
O ×8; neighbours 1 P at 1.55 Å, 1 Fe at 2.06 Å, 1 Mg at 2.21 Å
O ×4; neighbours 1 P at 1.55 Å, 2 Fe at 2.03 Å
O ×4; neighbours 3 Fe at 1.89–1.95 Å
O ×4; neighbours 1 P at 1.55 Å, 1 Mg at 2.07 Å, 1 Fe at 2.08 Å
O ×8; neighbours 1 P at 1.52 Å, 1 Fe at 1.97 Å, 1 Mg at 2.20 Å
O ×4; neighbours 1 P at 1.49 Å, 1 Fe at 1.90 Å
O ×4; neighbours 1 P at 1.53 Å, 1 Fe at 2.12 Å
Volume 155.4 Å³ per formula unit, formation energy -33.11 eV per formula unit

---

### Cd3Al2N4
Space group C2/c (No. 15), 36 atoms in the conventional cell
Cell: a = 9.491 Å, b = 8.950 Å, c = 5.514 Å, β = 93.06 °
Al ×8; neighbours 4 N at 1.88–1.93 Å
Cd ×8; neighbours 4 N at 2.18–2.55 Å, 1 Cd at 2.88 Å
Cd ×4; neighbours 6 N at 2.39–2.62 Å, 2 Cd at 2.88 Å
N ×8; neighbours 2 Al at 1.88–1.93 Å, 3 Cd at 2.18–2.41 Å
N ×8; neighbours 2 Al at 1.89 Å, 4 Cd at 2.24–2.62 Å
Volume 116.9 Å³ per formula unit, formation energy -2.72 eV per formula unit

---

### TiSeS
Space group P3m1 (No. 156), 3 atoms in the conventional cell
Cell: a = 3.452 Å, c = 5.854 Å
Ti ×1; neighbours 3 S at 2.41 Å, 3 Se at 2.56 Å
Se ×1; neighbours 3 Ti at 2.56 Å
S ×1; neighbours 3 Ti at 2.41 Å
Volume 60.4 Å³ per formula unit, formation energy -3.98 eV per formula unit
Same arrangement of atoms: HfSeS

---

### TmTe3
Space group Cmcm (No. 63), 16 atoms in the conventional cell
Cell: a = 4.275 Å, b = 25.034 Å, c = 4.276 Å
Tm ×4; neighbours 9 Te at 3.12–3.24 Å, 4 Tm at 4.27 Å
Te ×4; neighbours 4 Te at 3.02 Å, 2 Tm at 3.24 Å
Te ×4; neighbours 4 Te at 3.02 Å, 2 Tm at 3.24 Å
Te ×4; neighbours 5 Tm at 3.12–3.16 Å
Volume 114.4 Å³ per formula unit, formation energy -4.14 eV per formula unit